# Relaxed crystal structures (calculated, ±0.05 eV/atom)

### MnBi2Se4
Space group C2/m (No. 12), 28 atoms in the conventional cell
Cell: a = 13.226 Å, b = 4.041 Å, c = 15.297 Å, β = 115.26 °
Mn ×2 at 0.5000 0.5000 0.5000
Mn ×2 at 0.5000 0.5000 0.0000
Bi ×4 at 0.7755 0.0000 0.6275
Bi ×4 at 0.6459 0.0000 0.8619
Se ×4 at 0.8433 0.5000 0.9562
Se ×4 at 0.4849 0.5000 0.8246
Se ×4 at 0.4007 0.0000 0.5558
Se ×4 at 0.6647 0.5000 0.6802
Volume 184.8 Å³ per formula unit, formation energy -0.501 eV/atom

---

### Sm2Mn3Bi6
Space group P2_1/m (No. 11), 22 atoms in the conventional cell
Cell: a = 10.330 Å, b = 4.443 Å, c = 13.209 Å, β = 106.91 °
Sm ×2 at 0.5634 0.7500 0.3180
Sm ×2 at 0.7535 0.2500 0.9843
Mn ×2 at 0.9702 0.7500 0.7663
Mn ×2 at 0.2078 0.7500 0.2874
Mn ×2 at 0.9456 0.7500 0.3437
Bi ×2 at 0.9767 0.7500 0.1009
Bi ×2 at 0.4204 0.2500 0.9242
Bi ×2 at 0.1319 0.2500 0.4586
Bi ×2 at 0.7607 0.2500 0.2537
Bi ×2 at 0.3890 0.7500 0.4932
Bi ×2 at 0.3279 0.2500 0.2077
Volume 290.0 Å³ per formula unit, formation energy -0.415 eV/atom

---

### MnBi2Te4
Space group R-3m (No. 166), 21 atoms in the conventional cell
Cell: a = 4.293 Å, c = 40.839 Å
Mn ×3 at 0.0000 0.0000 0.0000
Bi ×6 at 0.6667 0.3333 0.7567
Te ×6 at 0.3333 0.6667 0.7995
Te ×6 at 0.3333 0.6667 0.9620
Volume 217.3 Å³ per formula unit, formation energy -0.288 eV/atom

---

### Ti4MnBi2
Space group I4/mcm (No. 140), 28 atoms in the conventional cell
Cell: a = 10.452 Å, c = 4.955 Å
Ti ×16 at 0.1968 0.0823 0.5000
Mn ×4 at 0.0000 0.0000 0.2500
Bi ×8 at 0.6393 0.1393 0.5000
Volume 135.3 Å³ per formula unit, formation energy -0.305 eV/atom

---

### Y6MnBi2
Space group P-62m (No. 189), 9 atoms in the conventional cell
Cell: a = 8.237 Å, c = 4.270 Å
Y ×3 at 0.2388 0.0000 0.0000
Y ×3 at 0.6028 0.0000 0.5000
Mn ×1 at 0.0000 0.0000 0.5000
Bi ×2 at 0.3333 0.6667 0.0000
Volume 250.9 Å³ per formula unit, formation energy -0.544 eV/atom

---

### Mo3Bi8
Space group P2_1/m (No. 11), 22 atoms in the conventional cell
Cell: a = 7.134 Å, b = 4.821 Å, c = 16.726 Å, β = 100.87 °
Bi ×2 at 0.1454 0.2500 0.9820
Bi ×2 at 0.2842 0.7500 0.1302
Bi ×2 at 0.4390 0.2500 0.2615
Bi ×2 at 0.6221 0.7500 0.3969
Bi ×2 at 0.7990 0.2500 0.5309
Bi ×2 at 0.9737 0.7500 0.6637
Bi ×2 at 0.1534 0.2500 0.7812
Bi ×2 at 0.3520 0.7500 0.9059
Mo ×2 at 0.5866 0.7500 0.5675
Mo ×2 at 0.7652 0.2500 0.7065
Mo ×2 at 0.9528 0.7500 0.8474
Volume 282.5 Å³ per formula unit, formation energy 0.342 eV/atom